Relaxed crystal structures (calculated, from a machine-learned potential, ±3 kJ/mol per atom)

MgIn2S4
Space group Fd-3m (No. 227), 56 atoms in the conventional cell, origin choice 2
Cell: a = 10.707 Å
Mg ×8 at 0.8750 0.3750 0.8750; neighbours 4 S at 2.45 Å
In ×16 at 0.0000 0.0000 0.0000; neighbours 6 S at 2.60 Å
S ×32 at 0.2573 0.9927 0.4927; neighbours 1 Mg at 2.45 Å, 3 In at 2.60 Å
Volume 153.4 Å³ per formula unit, formation energy -702 kJ/mol
Same arrangement of atoms: ZnSc2S4, CoFe2O4, Cr2AgTe4, MgBi2O4

MgIn2S4
Space group Cmc2_1 (No. 36), 56 atoms in the conventional cell
Cell: a = 7.888 Å, b = 12.553 Å, c = 12.381 Å
Mg ×4 at 0.0000 0.8632 0.6908; neighbours 6 S at 2.50–2.82 Å
Mg ×4 at 0.5000 0.9119 0.3479; neighbours 4 S at 2.39–2.52 Å
In ×4 at 0.5000 0.8283 0.6429; neighbours 4 S at 2.42–2.64 Å
In ×4 at 0.0000 0.8987 0.3645; neighbours 4 S at 2.42–2.48 Å
In ×8 at 0.7570 0.8824 0.9646; neighbours 6 S at 2.50–2.69 Å
S ×4 at 0.5000 0.7940 0.8535; neighbours 4 In at 2.42–2.69 Å
S ×8 at 0.7296 0.7603 0.1228; neighbours 2 In at 2.42–2.50 Å, 1 Mg at 2.53 Å
S ×4 at 0.0000 0.7767 0.8734; neighbours 2 Mg at 2.39–2.51 Å, 2 In at 2.59 Å
S ×4 at 0.5000 0.9952 0.5328; neighbours 3 In at 2.50–2.68 Å, 1 Mg at 2.52 Å
S ×4 at 0.0000 0.9951 0.5393; neighbours 3 In at 2.48–2.63 Å, 1 Mg at 2.50 Å
S ×8 at 0.7390 0.4993 0.7886; neighbours 2 Mg at 2.45–2.82 Å, 2 In at 2.47–2.63 Å
Volume 153.2 Å³ per formula unit, formation energy -657 kJ/mol